## Relaxed crystal structures (computed, from a machine-learned potential, ±0.05 eV/atom)

### Y2Ni3Si5
Space group Ibam (No. 72), 40 atoms in the conventional cell
Cell: a = 9.575 Å, b = 11.066 Å, c = 5.609 Å
Y ×8 at 0.2362 0.1309 0.0000; neighbours 10 Si at 2.84–3.10 Å, 7 Ni at 2.97–3.34 Å, 4 Y at 3.86–4.03 Å
Si ×4 at 0.0000 0.0000 0.2500; neighbours 4 Ni at 2.31 Å, 4 Y at 3.03 Å
Si ×8 at 0.5000 0.2334 0.7500; neighbours 3 Ni at 2.30–2.58 Å, 2 Si at 2.46 Å, 4 Y at 3.06–3.10 Å
Si ×8 at 0.3475 0.8926 0.0000; neighbours 3 Ni at 2.27–2.35 Å, 2 Si at 2.46 Å, 4 Y at 2.84–3.01 Å
Ni ×8 at 0.3872 0.6344 0.5000; neighbours 5 Si at 2.27–2.31 Å, 5 Y at 2.97–3.34 Å
Ni ×4 at 0.5000 0.0000 0.2500; neighbours 6 Si at 2.35–2.58 Å, 2 Ni at 2.80 Å, 4 Y at 3.23 Å
Volume 148.6 Å³ per formula unit, formation energy -0.793 eV/atom

### Ta36B4C35
Space group Cm (No. 8), 150 atoms in the conventional cell
Cell: a = 5.450 Å, b = 3.145 Å, c = 96.315 Å, β = 90.71 °
Ta: neighbours 1 to 6 C at 2.16–2.24 Å, 0 to 6 B at 2.21–3.07 Å, 9 to 12 Ta at 3.10–3.23 Å
B: neighbours 0 to 2 C at 1.41–1.84 Å, 2 to 6 Ta at 2.21–3.07 Å
C: neighbours 0 to 3 B at 1.41–1.84 Å, 1 to 6 Ta at 2.16–2.24 Å
Volume 825.4 Å³ per formula unit, formation energy -0.668 eV/atom

### Hf6Cu7Zn16
Space group Fm-3m (No. 225), 116 atoms in the conventional cell
Cell: a = 12.001 Å
Hf ×24 at 0.5000 0.0000 0.1896; neighbours 8 Zn at 2.85–3.06 Å, 5 Cu at 3.09–3.73 Å, 4 Hf at 3.22 Å
Zn ×32 at 0.6192 0.1192 0.3808; neighbours 4 Cu at 2.48–2.64 Å, 6 Zn at 2.69–2.86 Å, 3 Hf at 3.06 Å
Zn ×32 at 0.8327 0.3327 0.1673; neighbours 3 Cu at 2.45 Å, 6 Zn at 2.69–2.81 Å, 3 Hf at 2.85 Å
Cu ×4 at 0.0000 0.0000 0.0000; neighbours 8 Zn at 2.48 Å, 6 Hf at 3.73 Å
Cu ×24 at 0.7500 0.7500 0.0000; neighbours 8 Zn at 2.45–2.64 Å, 4 Hf at 3.09 Å
Volume 432.1 Å³ per formula unit, formation energy -0.214 eV/atom
Same arrangement of atoms: Nb6Ni16Ge7, Ta6Ni16Ge7, Hf6Ni7Ga16, Hf6Pd7Al16